## Relaxed crystal structures (computed, machine-learned potential, ±0.03 eV/atom)

Ba5P3O13
Space group P6_3/m (No. 176), 42 atoms in the conventional cell
Cell: a = 10.188 Å, c = 7.689 Å
Ba ×6 at 0.7337 0.9803 0.7500; neighbours 10 O at 2.62–3.59 Å
Ba ×4 at 0.3333 0.6667 0.5008; neighbours 9 O at 2.69–3.03 Å
P ×6 at 0.9636 0.3669 0.7500; neighbours 4 O at 1.54 Å
O ×6 at 0.5782 0.1222 0.7500; neighbours 1 P at 1.54 Å, 3 Ba at 2.63–2.69 Å
O ×12 at 0.2652 0.3492 0.4130; neighbours 1 P at 1.54 Å, 4 Ba at 2.70–3.59 Å
O ×6 at 0.3428 0.8639 0.7500; neighbours 1 P at 1.54 Å, 4 Ba at 2.74–3.54 Å
O ×2 at 0.0000 0.0000 0.7500; neighbours 3 Ba at 2.62 Å
Volume 345.6 Å³ per formula unit, formation energy -3.152 eV/atom

Ba4Cu6PrDyO14
Space group Pmmm (No. 47), 26 atoms in the conventional cell
Cell: a = 3.823 Å, b = 3.882 Å, c = 23.282 Å
Ba ×2 at 0.0000 0.0000 0.8392; neighbours 10 O at 2.74–2.97 Å
Ba ×2 at 0.0000 0.0000 0.3423; neighbours 10 O at 2.74–2.98 Å
Pr ×1 at 0.0000 0.0000 0.0000; neighbours 8 O at 2.43–2.45 Å
Dy ×1 at 0.0000 0.0000 0.5000; neighbours 8 O at 2.37–2.40 Å
Cu ×2 at 0.5000 0.5000 0.9241; neighbours 5 O at 1.93–2.24 Å
Cu ×2 at 0.5000 0.5000 0.4279; neighbours 5 O at 1.93–2.26 Å
Cu ×2 at 0.5000 0.5000 0.7486; neighbours 4 O at 1.85–1.94 Å
O ×2 at 0.5000 0.5000 0.8280; neighbours 2 Cu at 1.85–2.24 Å, 4 Ba at 2.74 Å
O ×2 at 0.5000 0.5000 0.3307; neighbours 2 Cu at 1.85–2.26 Å, 4 Ba at 2.74 Å
O ×2 at 0.0000 0.5000 0.9359; neighbours 2 Cu at 1.93 Å, 2 Pr at 2.45 Å, 2 Ba at 2.97 Å
O ×2 at 0.0000 0.5000 0.4396; neighbours 2 Cu at 1.93 Å, 2 Dy at 2.40 Å, 2 Ba at 2.98 Å
O ×2 at 0.5000 0.0000 0.7485; neighbours 2 Cu at 1.94 Å, 4 Ba at 2.85 Å
O ×2 at 0.5000 0.0000 0.9358; neighbours 2 Cu at 1.96 Å, 2 Pr at 2.43 Å, 2 Ba at 2.95 Å
O ×2 at 0.5000 0.0000 0.4395; neighbours 2 Cu at 1.96 Å, 2 Dy at 2.37 Å, 2 Ba at 2.96 Å
Volume 345.5 Å³ per formula unit, formation energy -2.092 eV/atom